# Relaxed crystal structures (calculated, ±0.7 kcal/mol per atom)

MnIn2O4
Space group Fd-3m (No. 227), 56 atoms in the conventional cell
Cell: a = 8.995 Å
Mn ×8; neighbours 4 O at 2.09 Å
In ×16; neighbours 6 O at 2.17 Å
O ×32; neighbours 1 Mn at 2.09 Å, 3 In at 2.17 Å
Volume 91.0 Å³ per formula unit, formation energy −318 kcal/mol
Same arrangement of atoms: MgDy2Se4, HgIn2O4, ZnY2Se4, MgIn2O4

MnInO3
Space group P-3c1 (No. 165), 30 atoms in the conventional cell
Cell: a = 5.868 Å, c = 11.475 Å
Mn ×6; neighbours 5 O at 1.90–1.98 Å
In ×2; neighbours 8 O at 2.18–2.87 Å
In ×4; neighbours 7 O at 2.20–2.40 Å
O ×2; neighbours 3 Mn at 1.95 Å, 2 In at 2.87 Å
O ×4; neighbours 3 Mn at 1.98 Å, 1 In at 2.40 Å
O ×12; neighbours 1 Mn at 1.90 Å, 3 In at 2.18–2.21 Å
Volume 57.0 Å³ per formula unit, formation energy −229 kcal/mol

Mn2InO5
Space group Cmcm (No. 63), 32 atoms in the conventional cell
Cell: a = 3.895 Å, b = 9.676 Å, c = 9.979 Å
Mn ×8; neighbours 6 O at 1.86–2.07 Å
In ×4; neighbours 6 O at 2.07–2.25 Å
O ×8; neighbours 2 Mn at 1.86 Å, 1 In at 2.07 Å
O ×8; neighbours 3 Mn at 2.00 Å, 1 In at 2.25 Å
O ×4; neighbours 2 Mn at 2.07 Å, 2 In at 2.12 Å
Volume 94.0 Å³ per formula unit, formation energy −338 kcal/mol